Crystal structure (calculated, machine-learned potential, ±3 kJ/mol per atom)

NiFe2O4
Space group P1 (No. 1), 70 atoms in the conventional cell
Cell: a = 5.881 Å, b = 5.881 Å, c = 24.283 Å, α = 96.81 °, β = 90.00 °, γ = 119.94 °
Fe: neighbours 4 to 6 O at 1.87–2.07 Å
Ni: neighbours 4 to 6 O at 1.92–2.09 Å
O: neighbours 1 to 4 Fe at 1.87–2.07 Å, 0 to 3 Ni at 1.92–2.09 Å
Volume 72.1 Å³ per formula unit, formation energy -1074 kJ/mol